# Polymorphs of Mg14SnSiO16 (computed, ±7 meV/atom)

a) Cm, 318.7 Å³ per formula unit, relative energy 23 meV/atom; a = 12.050 Å, b = 12.041 Å, c = 4.394 Å, β = 90.8 °
   Mg: 6 O at 1.96–2.39 Å
   Si: 3 O at 1.66–1.85 Å
   Sn: 6 O at 1.98–2.45 Å
   O: 4 to 6 Mg at 1.96–2.39 Å, 0 to 2 Sn at 1.98–2.45 Å, 0 to 1 Si at 1.66–1.85 Å

b) P1, 316.7 Å³ per formula unit, relative energy 0 meV/atom; a = 4.334 Å, b = 8.496 Å, c = 8.604 Å, α = 90.4 °, β = 90.3 °, γ = 90.3 °
   Mg: 6 O at 1.97–2.48 Å
   Si: 3 O at 1.67–1.90 Å
   Sn: 6 O at 2.00–2.63 Å
   O: 4 to 6 Mg at 1.97–2.48 Å, 0 to 2 Sn at 2.00–2.63 Å, 0 to 1 Si at 1.67–1.90 Å

* * *

# Polymorphs of Mg14TiBO16 (±5 kcal/mol)

a) Pmm2, 300.8 Å³ per formula unit, relative energy 11.0 kcal/mol
   Mg: 6 O at 1.93–2.24 Å
   Ti: 6 O at 2.01–2.08 Å
   B: 1 O at 1.33 Å
   O: 0 to 2 Ti at 2.01–2.08 Å, 4 to 6 Mg at 1.93–2.24 Å, 0 to 1 B at 1.33 Å
b) Pmm2, 300.6 Å³ per formula unit, relative energy 0.0 kcal/mol
   Mg: 6 O at 1.95–2.29 Å
   Ti: 6 O at 1.91–2.13 Å
   B: 1 O at 1.33 Å
   O: 4 to 6 Mg at 1.95–2.29 Å, 0 to 2 Ti at 1.91–2.13 Å, 0 to 1 B at 1.33 Å